Crystal structures (computed, from a machine-learned potential, ±1.5 kcal/mol per atom)

### MgGd6WO12
Space group P-1 (No. 2), 20 atoms in the conventional cell
Cell: a = 6.568 Å, b = 6.569 Å, c = 6.594 Å, α = 93.71 °, β = 94.19 °, γ = 93.69 °
Gd ×2 at 0.4332 0.9176 0.7337; neighbours 6 O at 2.27–2.41 Å
Gd ×2 at 0.2653 0.5679 0.0814; neighbours 6 O at 2.26–2.42 Å
Gd ×2 at 0.0814 0.2642 0.5663; neighbours 6 O at 2.26–2.40 Å
Mg ×1 at 0.5000 0.5000 0.5000; neighbours 6 O at 2.09 Å
W ×1 at 0.0000 0.0000 0.0000; neighbours 6 O at 2.05–2.10 Å
O ×2 at 0.0760 0.9341 0.6999; neighbours 1 W at 2.10 Å, 3 Gd at 2.26–2.39 Å
O ×2 at 0.2962 0.9294 0.0639; neighbours 1 W at 2.05 Å, 3 Gd at 2.28–2.41 Å
O ×2 at 0.1942 0.5439 0.4097; neighbours 1 Mg at 2.10 Å, 3 Gd at 2.26–2.28 Å
O ×2 at 0.5858 0.8040 0.4544; neighbours 1 Mg at 2.09 Å, 3 Gd at 2.27 Å
O ×2 at 0.0679 0.2947 0.9293; neighbours 1 W at 2.05 Å, 3 Gd at 2.28–2.42 Å
O ×2 at 0.4541 0.5865 0.8048; neighbours 1 Mg at 2.10 Å, 3 Gd at 2.26–2.28 Å
Volume 282.5 Å³ per formula unit, formation energy -1577 kcal/mol

---

### YThFe6
Space group R3m (No. 160), 72 atoms in the conventional cell
Cell: a = 5.156 Å, c = 49.477 Å
Y ×3 at 0.6667 0.3333 0.7630; neighbours 12 Fe at 2.97–3.13 Å, 3 Th at 3.23 Å, 1 Y at 3.43 Å
Y ×3 at 0.3333 0.6667 0.6671; neighbours 18 Fe at 2.98–3.26 Å, 2 Th at 3.49 Å
Y ×3 at 0.6667 0.3333 0.8322; neighbours 18 Fe at 2.98–3.28 Å, 1 Y at 3.43 Å, 1 Th at 3.51 Å
Th ×3 at 0.6667 0.3333 0.9032; neighbours 12 Fe at 2.98–3.18 Å, 3 Th at 3.25 Å, 1 Y at 3.51 Å
Th ×3 at 0.3333 0.6667 0.7376; neighbours 12 Fe at 2.98–3.11 Å, 4 Y at 3.23–3.49 Å
Th ×3 at 0.0000 0.0000 0.9297; neighbours 12 Fe at 2.98–3.18 Å, 3 Th at 3.25 Å, 1 Y at 3.50 Å
Fe ×3 at 0.0000 0.0000 0.6667; neighbours 9 Fe at 2.48–2.98 Å, 3 Y at 2.98 Å
Fe ×3 at 0.3333 0.6667 0.8328; neighbours 9 Fe at 2.48–2.98 Å, 3 Y at 2.98 Å
Fe ×3 at 0.0000 0.0000 0.8332; neighbours 9 Fe at 2.48–2.98 Å, 3 Y at 2.98 Å
Fe ×3 at 0.6667 0.3333 0.6672; neighbours 9 Fe at 2.49–2.98 Å, 3 Y at 2.98 Å
Fe ×3 at 0.3333 0.6667 0.9165; neighbours 6 Fe at 2.61 Å, 6 Th at 3.05 Å
Fe ×3 at 0.0000 0.0000 0.7505; neighbours 6 Fe at 2.57–2.60 Å, 3 Y at 3.04 Å, 3 Th at 3.04 Å
Fe ×9 at 0.1677 0.8323 0.8731; neighbours 7 Fe at 2.48–2.61 Å, 3 Th at 2.98–3.18 Å, 2 Y at 3.28 Å
Fe ×9 at 0.8339 0.1661 0.7073; neighbours 7 Fe at 2.49–2.60 Å, 2 Th at 2.98 Å, 3 Y at 3.13–3.26 Å
Fe ×9 at 0.4990 0.5010 0.9600; neighbours 7 Fe at 2.48–2.61 Å, 3 Th at 2.98–3.18 Å, 2 Y at 3.26 Å
Fe ×9 at 0.1661 0.8339 0.7929; neighbours 7 Fe at 2.48–2.59 Å, 4 Y at 2.97–3.23 Å, 1 Th at 3.11 Å
Volume 126.6 Å³ per formula unit, formation energy -7 kcal/mol
Same arrangement of atoms: SmYFe6

---

### MgCu3P3O13
Space group P-1 (No. 2), 40 atoms in the conventional cell
Cell: a = 6.012 Å, b = 7.645 Å, c = 9.774 Å, α = 73.33 °, β = 88.10 °, γ = 88.30 °
Mg ×2 at 0.7549 0.2441 0.1683; neighbours 6 O at 1.95–2.20 Å
Cu ×2 at 0.2745 0.7209 0.2766; neighbours 5 O at 1.82–2.31 Å
Cu ×2 at 0.2445 0.2465 0.3792; neighbours 5 O at 1.82–2.32 Å
Cu ×1 at 0.5000 0.0000 0.0000; neighbours 6 O at 1.84–2.43 Å
Cu ×1 at 0.0000 0.0000 0.0000; neighbours 6 O at 1.94–1.98 Å
P ×2 at 0.2599 0.7729 0.5292; neighbours 4 O at 1.49–1.57 Å
P ×2 at 0.2222 0.2160 0.7088; neighbours 4 O at 1.52–1.56 Å
P ×2 at 0.7432 0.6690 0.9413; neighbours 4 O at 1.48–1.56 Å
O ×2 at 0.7501 0.6058 0.8032; neighbours 1 P at 1.56 Å, 1 Cu at 1.82 Å
O ×2 at 0.5542 0.2387 0.3599; neighbours 1 P at 1.57 Å, 1 Cu at 1.87 Å, 1 Mg at 2.18 Å
O ×2 at 0.2413 0.1547 0.5741; neighbours 1 P at 1.52 Å, 1 Cu at 1.83 Å
O ×2 at 0.5421 0.8064 0.9221; neighbours 1 P at 1.56 Å, 1 Cu at 1.86 Å, 1 Mg at 2.11 Å
O ×2 at 0.7238 0.3963 0.5297; neighbours 1 P at 1.56 Å, 1 Cu at 1.85 Å
O ×2 at 0.7393 0.1279 0.9044; neighbours 3 Cu at 1.82–1.94 Å
O ×2 at 0.0477 0.2226 0.0551; neighbours 1 P at 1.53 Å, 1 Cu at 1.96 Å, 1 Mg at 2.08 Å
O ×2 at 0.2559 0.9359 0.4009; neighbours 1 P at 1.49 Å, 2 Cu at 2.31–2.32 Å
O ×2 at 0.0209 0.3371 0.7208; neighbours 1 P at 1.52 Å, 1 Cu at 1.84 Å
O ×2 at 0.5765 0.6844 0.2623; neighbours 1 P at 1.52 Å, 1 Cu at 1.84 Å
O ×2 at 0.7234 0.5018 0.0631; neighbours 1 P at 1.48 Å, 1 Mg at 1.95 Å
O ×2 at 0.9375 0.2430 0.3595; neighbours 1 P at 1.57 Å, 1 Cu at 1.86 Å, 1 Mg at 2.20 Å
O ×2 at 0.7979 0.9667 0.1689; neighbours 1 P at 1.56 Å, 2 Cu at 1.98–2.43 Å, 1 Mg at 2.13 Å
Volume 215.0 Å³ per formula unit, formation energy -824 kcal/mol

---

### CsTiH10C4O13
Space group P2_1/m (No. 11), 58 atoms in the conventional cell
Cell: a = 6.387 Å, b = 11.466 Å, c = 7.946 Å, β = 97.43 °
Cs ×2 at 0.9508 0.2500 0.7865; neighbours 13 O at 3.08–3.93 Å
Ti ×2 at 0.3369 0.7500 0.7247; neighbours 7 O at 2.08–2.14 Å
H ×4 at 0.6729 0.6798 0.9346; neighbours 1 O at 0.98 Å
H ×4 at 0.9435 0.6788 0.6286; neighbours 1 O at 0.99 Å
H ×4 at 0.5255 0.6821 0.4446; neighbours 1 O at 0.98 Å
H ×4 at 0.8113 0.5303 0.7665; neighbours 1 O at 0.97 Å
H ×4 at 0.7648 0.5054 0.5723; neighbours 1 O at 0.97 Å
C ×4 at 0.3373 0.4908 0.7394; neighbours 2 O at 1.23–1.27 Å, 1 C at 1.53 Å
C ×4 at 0.2715 0.5320 0.9084; neighbours 2 O at 1.24–1.26 Å, 1 C at 1.53 Å
O ×2 at 0.6354 0.7500 0.8668; neighbours 2 H at 0.98 Å, 1 Ti at 2.09 Å, 1 Cs at 3.56 Å
O ×2 at 0.0250 0.7500 0.6122; neighbours 2 H at 0.99 Å, 1 Ti at 2.08 Å, 1 Cs at 3.19 Å
O ×2 at 0.4657 0.7500 0.4969; neighbours 2 H at 0.98 Å, 1 Ti at 2.08 Å, 1 Cs at 3.26 Å
O ×4 at 0.3676 0.5744 0.6401; neighbours 1 C at 1.27 Å, 1 Ti at 2.14 Å
O ×4 at 0.2493 0.6411 0.9183; neighbours 1 C at 1.26 Å, 1 Ti at 2.11 Å, 1 Cs at 3.08 Å
O ×4 at 0.3553 0.3859 0.7113; neighbours 1 C at 1.23 Å, 1 Cs at 3.14 Å
O ×4 at 0.2461 0.4600 0.0209; neighbours 1 C at 1.24 Å, 2 Cs at 3.45–3.93 Å
O ×4 at 0.8713 0.5347 0.6600; neighbours 2 H at 0.97 Å, 1 Cs at 3.43 Å
Volume 288.5 Å³ per formula unit, formation energy -953 kcal/mol


Crystal structure (±0.05 eV per atom)

LiNd2Al
Space group Fm-3m (No. 225), 16 atoms in the conventional cell
Cell: a = 7.427 Å
Li ×4 at 0.5000 0.5000 0.5000
Nd ×8 at 0.2500 0.7500 0.2500
Al ×4 at 0.0000 0.0000 0.0000
Volume 102.4 Å³ per formula unit, formation energy -0.84 eV per formula unit